Relaxed crystal structure (computed, ±0.7 kcal/mol per atom)

SnO2
Space group P3m1 (No. 156), 36 atoms in the conventional cell
Cell: a = 6.450 Å, c = 13.155 Å
Sn ×3 at 0.8289 0.1711 0.7844; neighbours 7 O at 1.96–2.32 Å
Sn ×3 at 0.1631 0.8369 0.5367; neighbours 7 O at 2.03–2.84 Å
Sn ×1 at 0.3333 0.6667 0.3495; neighbours 6 O at 2.00–2.17 Å
Sn ×1 at 0.3333 0.6667 0.8402; neighbours 6 O at 2.07–2.09 Å
Sn ×3 at 0.4976 0.5024 0.1507; neighbours 6 O at 2.05–2.15 Å
Sn ×1 at 0.0000 0.0000 0.0291; neighbours 4 O at 1.91–1.96 Å
O ×3 at 0.5114 0.4886 0.8848; neighbours 3 Sn at 2.07–2.21 Å
O ×1 at 0.6667 0.3333 0.7277; neighbours 3 Sn at 1.96 Å
O ×3 at 0.8488 0.1512 0.6137; neighbours 3 Sn at 2.03–2.26 Å
O ×3 at 0.6450 0.8225 0.7521; neighbours 4 Sn at 1.99–2.84 Å
O ×1 at 0.0000 0.0000 0.4546; neighbours 3 Sn at 2.12 Å
O ×1 at 0.0000 0.0000 0.8837; neighbours 4 Sn at 1.91–2.32 Å
O ×3 at 0.1930 0.8070 0.2354; neighbours 3 Sn at 2.05–2.17 Å
O ×3 at 0.0462 0.5231 0.4408; neighbours 3 Sn at 2.00–2.18 Å
O ×1 at 0.3333 0.6667 0.0658; neighbours 3 Sn at 2.15 Å
O ×1 at 0.3333 0.6667 0.6020; neighbours 3 Sn at 2.09 Å
O ×3 at 0.3317 0.1659 0.0776; neighbours 3 Sn at 1.96–2.11 Å
O ×1 at 0.6667 0.3333 0.2128; neighbours 3 Sn at 2.06 Å
Volume 39.5 Å³ per formula unit, formation energy -114 kcal/mol

Relaxed crystal structures (±0.05 eV/atom)

N5S4Cl
Space group P2_1/c (No. 14), 80 atoms in the conventional cell
Cell: a = 10.049 Å, b = 11.882 Å, c = 11.396 Å, β = 93.39 °
S ×4 at 0.7083 0.6479 0.6302
S ×4 at 0.1262 0.1118 0.1622
S ×4 at 0.8914 0.1434 0.6099
S ×4 at 0.5726 0.1455 0.4243
S ×4 at 0.4407 0.6466 0.6973
S ×4 at 0.1261 0.8392 0.7495
S ×4 at 0.1089 0.8613 0.9880
S ×4 at 0.4875 0.8475 0.9616
N ×4 at 0.8250 0.0971 0.1308
N ×4 at 0.8800 0.2747 0.9995
N ×4 at 0.4074 0.7185 0.1893
N ×4 at 0.6531 0.6594 0.5009
N ×4 at 0.8698 0.2986 0.2322
N ×4 at 0.3910 0.3530 0.2708
N ×4 at 0.5808 0.0890 0.9310
N ×4 at 0.0428 0.1387 0.2684
N ×4 at 0.9421 0.6173 0.4638
N ×4 at 0.4450 0.7145 0.9588
Cl ×4 at 0.3685 0.4292 0.8860
Cl ×4 at 0.1072 0.0977 0.6165
Volume 169.8 Å³ per formula unit, formation energy 0.694 eV/atom

Ni6La12O25
Space group P2 (No. 3), 43 atoms in the conventional cell
Cell: a = 5.478 Å, b = 5.417 Å, c = 19.130 Å, β = 98.15 °
La ×2 at 0.5359 0.5005 0.0909
La ×2 at 0.6307 0.9941 0.2411
La ×2 at 0.8907 0.5097 0.7589
La ×2 at 0.9467 0.0020 0.9096
La ×2 at 0.2150 0.5042 0.4294
La ×2 at 0.2853 0.0003 0.5705
Ni ×1 at 0.0000 0.5004 0.0000
Ni ×2 at 0.1702 0.0063 0.3331
Ni ×2 at 0.3389 0.4964 0.6662
Ni ×1 at 0.5000 0.0016 0.0000
O ×2 at 0.5229 0.0060 0.1155
O ×2 at 0.6388 0.5173 0.2144
O ×2 at 0.2479 0.2517 0.9940
O ×2 at 0.2478 0.7504 0.9942
O ×2 at 0.9086 0.4940 0.8846
O ×2 at 0.0680 0.9821 0.2119
O ×2 at 0.5996 0.2471 0.6870
O ×2 at 0.5909 0.7576 0.6720
O ×2 at 0.2791 0.0537 0.4414
O ×2 at 0.3375 0.4521 0.5594
O ×1 at 0.0000 0.7518 0.5000
O ×2 at 0.9217 0.2481 0.3318
O ×2 at 0.9231 0.7569 0.3365
Volume 562.0 Å³ per formula unit, formation energy -2.955 eV/atom

Pd6GeBi
Space group R-3m (No. 166), 24 atoms in the conventional cell
Cell: a = 4.447 Å, c = 21.697 Å
Ge ×3 at 0.6667 0.3333 0.8333
Bi ×3 at 0.0000 0.0000 0.0000
Pd ×6 at 0.6667 0.3333 0.9489
Pd ×6 at 0.3333 0.6667 0.7982
Pd ×6 at 0.3333 0.6667 0.9202
Volume 123.9 Å³ per formula unit, formation energy -0.314 eV/atom
Same arrangement of atoms: Pd6SnAs

Ba3CaTiWO9
Space group P6_3mc (No. 186), 30 atoms in the conventional cell
Cell: a = 5.892 Å, c = 14.686 Å
Ba ×2 at 0.0000 0.0000 0.2443
Ba ×2 at 0.3333 0.6667 0.9005
Ba ×2 at 0.6667 0.3333 0.1085
Ca ×2 at 0.0000 0.0000 0.0010
Ti ×2 at 0.3333 0.6667 0.1474
W ×2 at 0.6667 0.3333 0.8409
O ×6 at 0.0354 0.5177 0.2540
O ×6 at 0.6451 0.8226 0.4066
O ×6 at 0.3490 0.1745 0.5919
Volume 220.8 Å³ per formula unit, formation energy -3.184 eV/atom
Same arrangement of atoms: Ba3ZnTiWO9, Ba3MgTiWO9, Ba3InIrRuO9

MgW3P3O13
Space group P1 (No. 1), 40 atoms in the conventional cell
Cell: a = 6.444 Å, b = 7.247 Å, c = 10.263 Å, α = 74.61 °, β = 89.95 °, γ = 89.96 °
Mg ×1 at 0.7474 0.2651 0.1837
Mg ×1 at 0.2476 0.7411 0.8182
P ×1 at 0.2565 0.7241 0.5362
P ×1 at 0.7568 0.2761 0.4626
P ×1 at 0.2480 0.2066 0.7216
P ×1 at 0.7489 0.7936 0.2845
P ×1 at 0.7459 0.6540 0.9272
P ×1 at 0.2461 0.3416 0.0696
W ×1 at 0.2502 0.6627 0.2816
W ×1 at 0.7494 0.3384 0.7153
W ×1 at 0.2475 0.3142 0.3943
W ×1 at 0.5146 0.9907 0.0047
W ×1 at 0.7473 0.6851 0.6074
W ×1 at 0.9772 0.9901 0.0035
O ×1 at 0.7419 0.5555 0.8113
O ×1 at 0.5690 0.2759 0.3712
O ×1 at 0.2471 0.1374 0.5934
O ×1 at 0.5507 0.7831 0.8996
O ×1 at 0.7852 0.4675 0.5036
O ×1 at 0.7452 0.1602 0.9003
O ×1 at 0.2861 0.5341 0.4931
O ×1 at 0.0510 0.2129 0.0925
O ×1 at 0.2499 0.8710 0.3979
O ×1 at 0.7494 0.1295 0.6005
O ×1 at 0.0599 0.3239 0.7321
O ×1 at 0.2457 0.8522 0.0963
O ×1 at 0.5618 0.6797 0.2675
O ×1 at 0.7472 0.5156 0.0622
O ×1 at 0.7480 0.8612 0.4122
O ×1 at 0.4417 0.2134 0.0950
O ×1 at 0.9357 0.2551 0.3681
O ×1 at 0.4349 0.7445 0.6308
O ×1 at 0.4383 0.3181 0.7357
O ×1 at 0.2423 0.4366 0.1887
O ×1 at 0.7456 0.9852 0.1615
O ×1 at 0.2447 0.0245 0.8511
O ×1 at 0.9383 0.6857 0.2633
O ×1 at 0.9412 0.7825 0.8973
O ×1 at 0.0681 0.7242 0.6269
O ×1 at 0.2475 0.4872 0.9375
Volume 231.1 Å³ per formula unit, formation energy -2.074 eV/atom

Cu2C3NBr5
Space group P2_1/c (No. 14), 88 atoms in the conventional cell
Cell: a = 9.022 Å, b = 15.584 Å, c = 17.107 Å, β = 91.28 °
Cu ×4 at 0.1112 0.2304 0.5633
Cu ×4 at 0.2578 0.0311 0.5112
Cu ×4 at 0.3105 0.8199 0.4889
Cu ×4 at 0.6262 0.6008 0.4797
C ×4 at 0.8133 0.3706 0.3713
C ×4 at 0.8684 0.3166 0.3307
C ×4 at 0.7144 0.4911 0.4479
C ×4 at 0.6333 0.4392 0.6397
C ×4 at 0.8440 0.4767 0.7263
C ×4 at 0.5349 0.4205 0.5921
Br ×4 at 0.8600 0.2840 0.5596
Br ×4 at 0.9684 0.2538 0.7691
Br ×4 at 0.0688 0.1253 0.4609
Br ×4 at 0.0052 0.0069 0.7123
Br ×4 at 0.2600 0.9399 0.3971
Br ×4 at 0.3810 0.9205 0.5864
Br ×4 at 0.6919 0.8647 0.3896
Br ×4 at 0.4934 0.7220 0.5354
Br ×4 at 0.8102 0.6592 0.3506
Br ×4 at 0.8167 0.6325 0.5697
N ×4 at 0.7600 0.4327 0.4134
N ×4 at 0.7438 0.4576 0.6866
Volume 300.6 Å³ per formula unit, formation energy 0.314 eV/atom